# Relaxed crystal structures (calculated, ±0.07 eV/atom)

### MgCu3VS4
Space group P-43m (No. 215), 9 atoms in the conventional cell
Cell: a = 5.489 Å
Mg ×1 at 0.5000 0.5000 0.5000
V ×1 at 0.0000 0.0000 0.0000
Cu ×3 at 0.0000 0.0000 0.5000
S ×4 at 0.7578 0.7578 0.2422
Volume 165.3 Å³ per formula unit, formation energy -0.701 eV/atom

### GeH4
Space group P1 (No. 1), 10 atoms in the conventional cell
Cell: a = 4.700 Å, b = 4.735 Å, c = 6.349 Å, α = 102.62 °, β = 92.66 °, γ = 98.27 °
Ge ×1 at 0.7436 0.6797 0.4613
Ge ×1 at 0.2567 0.3233 0.5386
H ×1 at 0.3017 0.8689 0.0404
H ×1 at 0.1939 0.7644 0.0793
H ×1 at 0.7075 0.2218 0.9164
H ×1 at 0.8023 0.1379 0.9676
H ×1 at 0.4243 0.6793 0.6115
H ×1 at 0.1010 0.4039 0.3339
H ×1 at 0.5736 0.3256 0.3852
H ×1 at 0.8955 0.5952 0.6659
Volume 68.0 Å³ per formula unit, formation energy 0.290 eV/atom

### TlInTe2
Space group I4/mcm (No. 140), 16 atoms in the conventional cell
Cell: a = 8.402 Å, c = 7.166 Å
Tl ×4 at 0.5000 0.5000 0.7500
In ×4 at 0.5000 0.0000 0.2500
Te ×8 at 0.6820 0.1820 0.5000
Volume 126.5 Å³ per formula unit, formation energy -0.425 eV/atom

### LaCuPb
Space group P6_3mc (No. 186), 6 atoms in the conventional cell
Cell: a = 4.624 Å, c = 8.003 Å
La ×2 at 0.0000 0.0000 0.0135
Cu ×2 at 0.6667 0.3333 0.2961
Pb ×2 at 0.6667 0.3333 0.7483
Volume 74.1 Å³ per formula unit, formation energy -0.601 eV/atom

### GdPdCd
Space group P-62m (No. 189), 9 atoms in the conventional cell
Cell: a = 7.541 Å, c = 3.922 Å
Gd ×3 at 0.5941 0.0000 0.0000
Cd ×3 at 0.2547 0.0000 0.5000
Pd ×2 at 0.6667 0.3333 0.5000
Pd ×1 at 0.0000 0.0000 0.0000
Volume 64.4 Å³ per formula unit, formation energy -0.725 eV/atom

### ThMn2Co3
Space group P6/mmm (No. 191), 6 atoms in the conventional cell
Cell: a = 5.153 Å, c = 3.935 Å
Th ×1 at 0.0000 0.0000 0.0000
Mn ×2 at 0.3333 0.6667 0.0000
Co ×3 at 0.5000 0.0000 0.5000
Volume 90.5 Å³ per formula unit, formation energy -0.111 eV/atom

### Dy3Al
Space group P6_3/mmc (No. 194), 8 atoms in the conventional cell
Cell: a = 6.714 Å, c = 5.325 Å
Dy ×6 at 0.1732 0.3463 0.2500
Al ×2 at 0.3333 0.6667 0.7500
Volume 103.9 Å³ per formula unit, formation energy -0.240 eV/atom

### Bi13Pt3I7
Space group P-1 (No. 2), 46 atoms in the conventional cell
Cell: a = 9.125 Å, b = 9.142 Å, c = 21.174 Å, α = 88.94 °, β = 83.82 °, γ = 60.16 °
Bi ×2 at 0.2755 0.4835 0.6240
Bi ×2 at 0.9257 0.4794 0.6280
Bi ×2 at 0.4915 0.7018 0.6235
Bi ×2 at 0.0968 0.0645 0.7828
Bi ×2 at 0.4954 0.0502 0.6286
Bi ×2 at 0.2315 0.4973 0.7826
Bi ×2 at 0.9318 0.8272 0.6238
Bi ×2 at 0.4441 0.0637 0.7852
Bi ×2 at 0.1470 0.0455 0.6248
Bi ×2 at 0.8818 0.8451 0.7826
Bi ×2 at 0.4466 0.7159 0.7817
Bi ×2 at 0.8814 0.4987 0.7851
Bi ×2 at 0.7466 0.0102 0.9948
Pt ×2 at 0.1873 0.7724 0.7047
Pt ×2 at 0.6877 0.7725 0.7051
Pt ×2 at 0.1867 0.2732 0.7060
I ×2 at 0.7501 0.7501 0.5002
I ×2 at 0.7470 0.2514 0.5082
I ×2 at 0.1221 0.2978 0.9167
I ×2 at 0.6871 0.2737 0.7040
I ×2 at 0.1251 0.7998 0.9265
I ×2 at 0.6115 0.7992 0.9271
I ×2 at 0.6413 0.2698 0.8956
Volume 760.9 Å³ per formula unit, formation energy -0.229 eV/atom

* * *

# Relaxed crystal structures (±0.05 eV per atom)

Ca2SiO4
Space group P2_1/c (No. 14), 28 atoms in the conventional cell
Cell: a = 5.489 Å, b = 6.722 Å, c = 10.358 Å, β = 116.98 °
Ca ×4 at 0.4832 0.5023 0.2014; neighbours 8 O at 2.38–2.63 Å
Ca ×4 at 0.2052 0.1557 0.9310; neighbours 8 O at 2.23–3.15 Å
Si ×4 at 0.1503 0.7184 0.9182; neighbours 4 O at 1.60–1.64 Å
O ×4 at 0.2251 0.8296 0.0730; neighbours 1 Si at 1.64 Å, 5 Ca at 2.35–3.15 Å
O ×4 at 0.3495 0.8328 0.8625; neighbours 1 Si at 1.64 Å, 4 Ca at 2.38–2.63 Å
O ×4 at 0.8283 0.7501 0.8069; neighbours 1 Si at 1.63 Å, 4 Ca at 2.38–2.87 Å
O ×4 at 0.2248 0.0135 0.4412; neighbours 1 Si at 1.60 Å, 3 Ca at 2.23–2.63 Å
Volume 85.1 Å³ per formula unit, formation energy -24.03 eV per formula unit

---

NbS2
Space group P-6m2 (No. 187), 3 atoms in the conventional cell
Cell: a = 3.316 Å, c = 12.013 Å
Nb ×1 at 0.6667 0.3333 0.5000; neighbours 6 S at 2.47 Å
S ×2 at 0.0000 0.0000 0.6297; neighbours 3 Nb at 2.47 Å
Volume 114.4 Å³ per formula unit, formation energy -3.24 eV per formula unit

---

HF
Space group Cmcm (No. 63), 8 atoms in the conventional cell
Cell: a = 2.974 Å, b = 4.482 Å, c = 5.449 Å
H ×4 at 0.5000 0.9332 0.7500; neighbours 1 F at 0.93 Å
F ×4 at 0.5000 0.1413 0.7500; neighbours 1 H at 0.93 Å
Volume 18.2 Å³ per formula unit, formation energy -3.27 eV per formula unit

---

ErMoB4
Space group Pbam (No. 55), 24 atoms in the conventional cell
Cell: a = 5.983 Å, b = 11.560 Å, c = 3.580 Å
Er ×4 at 0.6274 0.8501 0.5000; neighbours 14 B at 2.64–2.80 Å, 4 Mo at 3.07–3.10 Å, 5 Er at 3.58–3.79 Å
B ×4 at 0.7882 0.6863 0.0000; neighbours 3 B at 1.78–1.87 Å, 2 Mo at 2.35 Å, 4 Er at 2.74–2.78 Å
B ×4 at 0.8672 0.5319 0.0000; neighbours 3 B at 1.75–1.85 Å, 2 Mo at 2.36 Å, 4 Er at 2.74–2.76 Å
B ×4 at 0.8849 0.9520 0.0000; neighbours 3 B at 1.77 Å, 4 Mo at 2.35 Å, 2 Er at 2.64 Å
B ×4 at 0.9767 0.8058 0.0000; neighbours 3 B at 1.78–1.87 Å, 2 Mo at 2.38 Å, 4 Er at 2.70–2.80 Å
Mo ×4 at 0.6295 0.5837 0.5000; neighbours 10 B at 2.35–2.38 Å, 3 Mo at 2.48–3.58 Å, 4 Er at 3.07–3.10 Å
Volume 61.9 Å³ per formula unit, formation energy -4.06 eV per formula unit

---

La4FeS7
Space group P1 (No. 1), 24 atoms in the conventional cell
Cell: a = 6.853 Å, b = 9.779 Å, c = 10.012 Å, α = 60.91 °, β = 89.85 °, γ = 89.93 °
La ×1 at 0.2944 0.3739 0.7897; neighbours 7 S at 2.80–3.27 Å
La ×1 at 0.2796 0.8531 0.3806; neighbours 7 S at 2.78–3.07 Å
La ×1 at 0.2428 0.7801 0.8434; neighbours 7 S at 2.70–3.33 Å
La ×1 at 0.7922 0.6263 0.2087; neighbours 8 S at 2.81–3.89 Å
La ×1 at 0.7790 0.1459 0.6196; neighbours 7 S at 2.78–3.07 Å
La ×1 at 0.7394 0.2211 0.1563; neighbours 7 S at 2.70–3.43 Å
La ×1 at 0.8112 0.6164 0.6510; neighbours 7 S at 2.67–3.77 Å
La ×1 at 0.3094 0.3812 0.3519; neighbours 7 S at 2.68–3.72 Å
Fe ×1 at 0.4602 0.9936 0.0054; neighbours 6 S at 2.44–2.90 Å
Fe ×1 at 0.9603 0.0080 0.9954; neighbours 6 S at 2.47–2.85 Å
S ×1 at 0.6923 0.2355 0.8667; neighbours 2 Fe at 2.62–2.68 Å, 4 La at 2.85–3.37 Å
S ×1 at 0.6847 0.8939 0.2403; neighbours 2 Fe at 2.58–2.85 Å, 4 La at 2.88–3.77 Å
S ×1 at 0.6881 0.8739 0.9057; neighbours 2 Fe at 2.44–2.68 Å, 3 La at 2.87–3.33 Å
S ×1 at 0.1859 0.7659 0.1323; neighbours 2 Fe at 2.59–2.71 Å, 4 La at 2.85–3.41 Å
S ×1 at 0.1808 0.1076 0.7579; neighbours 2 Fe at 2.57–2.90 Å, 4 La at 2.88–3.72 Å
S ×1 at 0.1991 0.1260 0.0931; neighbours 2 Fe at 2.47–2.60 Å, 3 La at 2.87–3.43 Å
S ×1 at 0.0137 0.5056 0.9233; neighbours 5 La at 2.77–3.89 Å
S ×1 at 0.0881 0.5410 0.4989; neighbours 5 La at 2.75–3.30 Å
S ×1 at 0.9969 0.9022 0.5665; neighbours 4 La at 2.80–3.07 Å
S ×1 at 0.5113 0.4939 0.0782; neighbours 4 La at 2.77–3.22 Å
S ×1 at 0.5877 0.4588 0.5013; neighbours 5 La at 2.75–3.27 Å
S ×1 at 0.4960 0.0963 0.4348; neighbours 4 La at 2.80–3.07 Å
S ×1 at 0.4360 0.6797 0.6715; neighbours 4 La at 2.67–2.80 Å
S ×1 at 0.9348 0.3201 0.3275; neighbours 4 La at 2.68–2.81 Å
Volume 293.2 Å³ per formula unit, formation energy -24.42 eV per formula unit

---

GdAlO3
Space group Pnma (No. 62), 20 atoms in the conventional cell
Cell: a = 5.281 Å, b = 7.404 Å, c = 5.226 Å
Gd ×4 at 0.4609 0.7500 0.0082; neighbours 12 O at 2.30–3.14 Å
Al ×4 at 0.5000 0.5000 0.5000; neighbours 6 O at 1.89 Å
O ×8 at 0.7857 0.4616 0.7146; neighbours 2 Al at 1.89 Å, 4 Gd at 2.33–3.14 Å
O ×4 at 0.9854 0.2500 0.0723; neighbours 2 Al at 1.89 Å, 4 Gd at 2.30–2.96 Å
Volume 51.1 Å³ per formula unit, formation energy -18.63 eV per formula unit